Crystal structures (computed, ±1.2 kcal/mol per atom)

Li6V5O12
Space group P1 (No. 1), 23 atoms in the conventional cell
Cell: a = 4.926 Å, b = 4.939 Å, c = 9.365 Å, α = 94.01 °, β = 93.67 °, γ = 116.64 °
Li ×1 at 0.7567 0.2385 0.2496; neighbours 6 O at 1.93–2.32 Å
Li ×1 at 0.8517 0.6628 0.4961; neighbours 6 O at 2.01–2.20 Å
Li ×1 at 0.6666 0.8563 0.0021; neighbours 6 O at 1.94–2.36 Å
Li ×1 at 0.3308 0.1475 0.0025; neighbours 6 O at 1.98–2.20 Å
Li ×1 at 0.1505 0.3393 0.5004; neighbours 6 O at 1.90–2.33 Å
Li ×1 at 0.0758 0.9226 0.2505; neighbours 6 O at 2.02–2.13 Å
V ×1 at 0.9271 0.0662 0.7462; neighbours 6 O at 1.83–2.01 Å, 2 V at 2.83–2.87 Å
V ×1 at 0.5743 0.4320 0.7519; neighbours 6 O at 1.90–2.09 Å, 2 V at 2.83–2.87 Å
V ×1 at 0.4255 0.5791 0.2401; neighbours 6 O at 1.78–2.13 Å, 1 V at 2.84 Å
V ×1 at 0.4931 0.0058 0.4880; neighbours 6 O at 1.77–2.07 Å
V ×1 at 0.0062 0.5100 0.0005; neighbours 6 O at 1.95–2.08 Å, 1 V at 2.84 Å
O ×1 at 0.8298 0.3275 0.6211; neighbours 3 V at 1.98–2.01 Å, 2 Li at 1.98–2.06 Å
O ×1 at 0.6754 0.1654 0.8753; neighbours 3 V at 1.97–2.01 Å, 2 Li at 1.99–2.11 Å
O ×1 at 0.9333 0.7833 0.8753; neighbours 3 V at 1.92–2.04 Å, 2 Li at 1.96–2.17 Å
O ×1 at 0.6997 0.5432 0.1355; neighbours 2 V at 1.78–2.08 Å, 4 Li at 2.01–2.20 Å
O ×1 at 0.7533 0.9290 0.3714; neighbours 2 V at 1.88–2.01 Å, 4 Li at 1.96–2.28 Å
O ×1 at 0.4573 0.2734 0.3814; neighbours 2 V at 1.77–2.13 Å, 4 Li at 2.04–2.17 Å
O ×1 at 0.5768 0.7410 0.6298; neighbours 3 V at 1.94–2.07 Å, 2 Li at 2.04–2.33 Å
O ×1 at 0.2100 0.0639 0.6286; neighbours 3 V at 1.83–2.09 Å, 2 Li at 1.98–2.20 Å
O ×1 at 0.2701 0.4189 0.8693; neighbours 3 V at 1.90–2.01 Å, 2 Li at 2.00–2.36 Å
O ×1 at 0.3548 0.8424 0.1213; neighbours 2 V at 1.90–1.97 Å, 4 Li at 1.94–2.25 Å
O ×1 at 0.0680 0.2487 0.1322; neighbours 4 Li at 1.93–2.25 Å, 2 V at 1.94 Å
O ×1 at 0.1740 0.6423 0.3809; neighbours 4 Li at 1.90–2.32 Å, 2 V at 1.93–1.97 Å
Volume 202.0 Å³ per formula unit, formation energy -1317 kcal/mol

---

TiO2
Space group Pbca (No. 61), 24 atoms in the conventional cell
Cell: a = 5.107 Å, b = 9.162 Å, c = 5.438 Å
Ti ×8 at 0.1368 0.8710 0.9065; neighbours 6 O at 1.85–2.05 Å
O ×8 at 0.4632 0.7695 0.8876; neighbours 3 Ti at 1.91–2.05 Å
O ×8 at 0.8161 0.5100 0.3512; neighbours 3 Ti at 1.85–2.00 Å
Volume 31.8 Å³ per formula unit, formation energy -227 kcal/mol

---

Sc2OsHg
Space group Fm-3m (No. 225), 16 atoms in the conventional cell
Cell: a = 6.636 Å
Sc ×8 at 0.2500 0.2500 0.2500; neighbours 4 Hg at 2.87 Å, 4 Os at 2.87 Å, 6 Sc at 3.32 Å
Hg ×4 at 0.5000 0.0000 0.0000; neighbours 8 Sc at 2.87 Å, 6 Os at 3.32 Å
Os ×4 at 0.5000 0.0000 0.5000; neighbours 8 Sc at 2.87 Å, 6 Hg at 3.32 Å
Volume 73.0 Å³ per formula unit, formation energy -38 kcal/mol

---

Pr5Ge3
Space group P6_3/mcm (No. 193), 16 atoms in the conventional cell
Cell: a = 8.801 Å, c = 6.598 Å
Pr ×6 at 0.0000 0.7511 0.7500; neighbours 5 Ge at 3.02–3.53 Å, 10 Pr at 3.75–3.96 Å
Pr ×4 at 0.3333 0.6667 0.5000; neighbours 6 Ge at 3.18 Å, 8 Pr at 3.30–3.75 Å
Ge ×6 at 0.3919 0.0000 0.7500; neighbours 9 Pr at 3.02–3.53 Å
Volume 221.3 Å³ per formula unit, formation energy -149 kcal/mol

* * *

Crystal structure (±3 kJ/mol per atom)

Li4Co15O28
Space group P-1 (No. 2), 47 atoms in the conventional cell
Cell: a = 7.506 Å, b = 7.996 Å, c = 8.526 Å, α = 105.26 °, β = 106.22 °, γ = 103.26 °
Li ×2 at 0.4440 0.2697 0.7155; neighbours 6 O at 1.98–2.28 Å
Li ×2 at 0.1493 0.4355 0.5843; neighbours 6 O at 2.03–2.25 Å
Co ×1 at 0.0000 0.0000 0.0000; neighbours 6 O at 2.07–2.11 Å
Co ×2 at 0.3605 0.0727 0.9287; neighbours 6 O at 1.84–1.89 Å
Co ×2 at 0.8607 0.0739 0.4279; neighbours 6 O at 1.85–1.93 Å
Co ×2 at 0.0724 0.2153 0.7856; neighbours 6 O at 1.86–1.88 Å
Co ×1 at 0.0000 0.5000 0.0000; neighbours 6 O at 1.89–1.91 Å
Co ×2 at 0.7842 0.3552 0.6443; neighbours 6 O at 1.86–1.89 Å
Co ×2 at 0.5680 0.2109 0.2878; neighbours 6 O at 1.86–1.92 Å
Co ×2 at 0.7093 0.6384 0.8573; neighbours 6 O at 1.86–1.89 Å
Co ×1 at 0.5000 0.5000 0.5000; neighbours 6 O at 1.87 Å
O ×2 at 0.4033 0.0171 0.7188; neighbours 3 Co at 1.86 Å, 1 Li at 1.98 Å
O ×2 at 0.9093 0.0148 0.2120; neighbours 4 Co at 1.88–2.09 Å
O ×2 at 0.8129 0.1285 0.6333; neighbours 3 Co at 1.85 Å
O ×2 at 0.0258 0.2664 0.9954; neighbours 4 Co at 1.88–2.11 Å
O ×2 at 0.1274 0.1629 0.5808; neighbours 3 Co at 1.87–1.90 Å, 2 Li at 2.14–2.17 Å
O ×2 at 0.3369 0.3021 0.9323; neighbours 3 Co at 1.87 Å, 1 Li at 2.19 Å
O ×2 at 0.6171 0.1562 0.0812; neighbours 3 Co at 1.84–1.86 Å
O ×2 at 0.8366 0.3068 0.4361; neighbours 3 Co at 1.89 Å, 2 Li at 2.09–2.17 Å
O ×2 at 0.2999 0.1252 0.1327; neighbours 4 Co at 1.88–2.07 Å
O ×2 at 0.5204 0.2705 0.4987; neighbours 3 Co at 1.87–1.89 Å, 1 Li at 2.08 Å
O ×2 at 0.7342 0.4103 0.8506; neighbours 3 Co at 1.86–1.89 Å, 1 Li at 2.03 Å
O ×2 at 0.0491 0.4430 0.7901; neighbours 3 Co at 1.86–1.89 Å, 1 Li at 2.09 Å
O ×2 at 0.7622 0.5853 0.6491; neighbours 3 Co at 1.87–1.89 Å, 1 Li at 2.25 Å
O ×2 at 0.5554 0.4480 0.2952; neighbours 3 Co at 1.87–1.91 Å, 2 Li at 2.03–2.28 Å
Volume 448.0 Å³ per formula unit, formation energy -5779 kJ/mol